# Relaxed crystal structures (calculated, ±0.05 eV/atom)

PrVO4
Space group P2_1/c (No. 14), 24 atoms in the conventional cell
Cell: a = 6.632 Å, b = 7.156 Å, c = 8.232 Å, β = 125.80 °
Pr ×4; neighbours 10 O at 2.44–3.31 Å
V ×4; neighbours 4 O at 1.69–1.73 Å
O ×4; neighbours 1 V at 1.73 Å, 2 Pr at 2.44–2.47 Å
O ×4; neighbours 1 V at 1.71 Å, 3 Pr at 2.48–2.91 Å
O ×4; neighbours 1 V at 1.69 Å, 3 Pr at 2.46–3.31 Å
O ×4; neighbours 1 V at 1.71 Å, 2 Pr at 2.44–2.47 Å
Volume 79.2 Å³ per formula unit, formation energy -3.153 eV/atom

LiCu2Rh4O8
Space group I-4m2 (No. 119), 30 atoms in the conventional cell
Cell: a = 6.264 Å, c = 8.424 Å
Li ×2; neighbours 4 O at 1.74 Å
Cu ×2; neighbours 4 O at 2.03 Å
Cu ×2; neighbours 4 O at 2.10 Å
Rh ×8; neighbours 6 O at 2.00–2.17 Å
O ×8; neighbours 3 Rh at 2.00 Å, 1 Cu at 2.10 Å
O ×8; neighbours 1 Li at 1.74 Å, 1 Cu at 2.03 Å, 3 Rh at 2.16 Å
Volume 165.3 Å³ per formula unit, formation energy -0.615 eV/atom

YbRh2Zn
Space group Fm-3m (No. 225), 16 atoms in the conventional cell
Cell: a = 6.320 Å
Yb ×4; neighbours 8 Rh at 2.74 Å, 6 Zn at 3.16 Å, 12 Yb at 4.47 Å
Zn ×4; neighbours 8 Rh at 2.74 Å, 6 Yb at 3.16 Å
Rh ×8; neighbours 4 Zn at 2.74 Å, 4 Yb at 2.74 Å, 6 Rh at 3.16 Å
Volume 63.1 Å³ per formula unit, formation energy -0.547 eV/atom
Same arrangement of atoms: TmPaRu2, PaMn2Ga, MgHfNi2, TbPd2Bi